## Crystal structures (computed, machine-learned potential, ±0.03 eV per atom)

### Y8Te3
Space group C2/m (No. 12), 88 atoms in the conventional cell
Cell: a = 31.048 Å, b = 4.042 Å, c = 24.289 Å, β = 122.55 °
Y ×4 at 0.4894 0.0000 0.5649; neighbours 2 Te at 3.16–3.20 Å, 12 Y at 3.44–4.73 Å
Y ×4 at 0.6665 0.0000 0.8430; neighbours 2 Te at 3.17–3.20 Å, 12 Y at 3.44–4.09 Å
Y ×4 at 0.7925 0.0000 0.8665; neighbours 3 Te at 3.12–3.14 Å, 11 Y at 3.46–4.11 Å
Y ×4 at 0.6286 0.5000 0.9327; neighbours 4 Te at 3.11 Å, 12 Y at 3.59–4.44 Å
Y ×4 at 0.3024 0.5000 0.2526; neighbours 4 Te at 3.14 Å, 11 Y at 3.46–4.44 Å
Y ×4 at 0.9353 0.0000 0.9446; neighbours 3 Te at 3.11–3.20 Å, 11 Y at 3.43–4.38 Å
Y ×4 at 0.4098 0.5000 0.5895; neighbours 2 Te at 3.15 Å, 12 Y at 3.43–4.25 Å
Y ×4 at 0.3318 0.5000 0.6612; neighbours 2 Te at 3.20–3.23 Å, 12 Y at 3.41–4.24 Å
Y ×4 at 0.2792 0.5000 0.3953; neighbours 4 Te at 3.12 Å, 11 Y at 3.57–4.32 Å
Y ×4 at 0.4164 0.5000 0.4237; neighbours 4 Te at 3.09–3.13 Å, 11 Y at 3.44–4.47 Å
Y ×4 at 0.7628 0.5000 0.9582; neighbours 1 Te at 3.23 Å, 13 Y at 3.25–4.38 Å
Y ×4 at 0.4572 0.5000 0.2838; neighbours 4 Te at 3.14 Å, 12 Y at 3.59–4.44 Å
Y ×4 at 0.7002 0.0000 0.4687; neighbours 1 Te at 3.15 Å, 13 Y at 3.30–4.33 Å
Y ×4 at 0.8510 0.5000 0.8033; neighbours 5 Te at 3.11–3.73 Å, 12 Y at 3.57–4.32 Å
Y ×4 at 0.5107 0.0000 0.9102; neighbours 4 Te at 3.12–3.23 Å, 10 Y at 3.52–4.18 Å
Y ×4 at 0.4420 0.0000 0.7203; neighbours 3 Te at 3.07–3.13 Å, 12 Y at 3.43–4.73 Å
Te ×4 at 0.6312 0.0000 0.5277; neighbours 8 Y at 3.09–3.16 Å
Te ×4 at 0.8714 0.5000 0.9693; neighbours 9 Y at 3.11–3.73 Å
Te ×4 at 0.4296 0.5000 0.8092; neighbours 8 Y at 3.11–3.23 Å
Te ×4 at 0.5572 0.0000 0.8240; neighbours 7 Y at 3.07–3.17 Å
Te ×4 at 0.6053 0.0000 0.6868; neighbours 8 Y at 3.13–3.20 Å
Te ×4 at 0.7613 0.0000 0.7201; neighbours 8 Y at 3.12–3.20 Å
Volume 321.2 Å³ per formula unit, formation energy -9.70 eV per formula unit

### Yb2Te3
Space group P-4m2 (No. 115), 5 atoms in the conventional cell
Cell: a = 4.159 Å, c = 8.592 Å
Yb ×2 at 0.5000 0.0000 0.7612; neighbours 7 Te at 3.06–3.19 Å, 4 Yb at 4.16 Å
Te ×2 at 0.5000 0.0000 0.1320; neighbours 5 Yb at 3.08–3.19 Å
Te ×1 at 0.5000 0.5000 0.5000; neighbours 4 Yb at 3.06 Å
Volume 148.6 Å³ per formula unit, formation energy -6.55 eV per formula unit
Same arrangement of atoms: Y2Te3

### ZnTe
Space group P6_422 (No. 181), 6 atoms in the conventional cell
Cell: a = 4.262 Å, c = 9.691 Å
Zn ×3 at 0.0000 0.5000 0.3333; neighbours 4 Te at 2.67 Å
Te ×3 at 0.0000 0.5000 0.8333; neighbours 4 Zn at 2.67 Å
Volume 50.8 Å³ per formula unit, formation energy -0.95 eV per formula unit

### ZnTe
Space group P6_3mc (No. 186), 4 atoms in the conventional cell
Cell: a = 4.292 Å, c = 7.063 Å
Zn ×2 at 0.3333 0.6667 0.0007; neighbours 4 Te at 2.63 Å
Te ×2 at 0.3333 0.6667 0.3743; neighbours 4 Zn at 2.63 Å
Volume 56.3 Å³ per formula unit, formation energy -1.21 eV per formula unit
Same arrangement of atoms: CuI, GaAs, CdS, BeTe